## Polymorphs of BaSrNdNbO6 (calculated, ±1.5 kcal/mol)

A) P-1, 150.2 Å³ per formula unit, energy above the lowest 0.9 kcal/mol; a = 5.961 Å, b = 5.977 Å, c = 8.430 Å, α = 89.6 °, β = 89.6 °, γ = 89.7 °
   Ba: 12 O at 2.67–3.61 Å
   Sr: 8 O at 2.54–3.12 Å
   Nd: 6 O at 2.31–2.33 Å
   Nb: 6 O at 1.99–2.01 Å
   O: 1 Nb at 1.99–2.01 Å, 1 Nd at 2.31–2.33 Å, 2 Ba at 2.67–3.61 Å, 1 to 2 Sr at 2.54–3.12 Å
B) P4_2, 150.4 Å³ per formula unit, energy above the lowest 0.0 kcal/mol; a = 8.435 Å, c = 8.456 Å
   Ba: 12 O at 2.65–3.59 Å
   Sr: 8 O at 2.50–3.09 Å
   Nd: 6 O at 2.27–2.38 Å
   Nb: 6 O at 1.97–2.04 Å
   O: 1 Nb at 1.97–2.04 Å, 1 Nd at 2.27–2.38 Å, 2 Ba at 2.65–3.59 Å, 1 to 2 Sr at 2.50–3.09 Å
C) F-43m, 154.0 Å³ per formula unit, energy above the lowest 13.0 kcal/mol; a = 8.509 Å
   Ba: 12 O at 3.01 Å
   Sr: 12 O at 3.01 Å
   Nd: 6 O at 2.28 Å
   Nb: 6 O at 1.98 Å
   O: 1 Nb at 1.98 Å, 1 Nd at 2.28 Å, 2 Ba at 3.01 Å, 2 Sr at 3.01 Å